## Relaxed crystal structures (computed, machine-learned potential, ±1.2 kcal/mol per atom)

Zn7GeN6
Space group Pbcn (No. 60), 56 atoms in the conventional cell
Cell: a = 9.186 Å, b = 5.487 Å, c = 12.610 Å
Zn ×8 at 0.0156 0.7402 0.4871
Zn ×8 at 0.2663 0.5652 0.1242
Zn ×8 at 0.2804 0.6701 0.3869
Zn ×4 at 0.0000 0.3411 0.2500
Ge ×4 at 0.0000 0.8275 0.2500
N ×8 at 0.1569 0.6162 0.2553
N ×8 at 0.1660 0.5378 0.9895
N ×8 at 0.4933 0.5388 0.1322
Volume 158.9 Å³ per formula unit, formation energy 1 kcal/mol

LiMnPO4
Space group P-1 (No. 2), 28 atoms in the conventional cell
Cell: a = 5.640 Å, b = 7.461 Å, c = 9.084 Å, α = 106.76 °, β = 100.01 °, γ = 98.95 °
Li ×2 at 0.0606 0.8614 0.7760
Li ×2 at 0.8726 0.4990 0.1021
Mn ×2 at 0.5303 0.0316 0.7500
Mn ×2 at 0.6150 0.5549 0.3571
P ×2 at 0.1996 0.6975 0.4344
P ×2 at 0.3027 0.2354 0.0588
O ×2 at 0.5628 0.3667 0.1325
O ×2 at 0.2564 0.5021 0.4368
O ×2 at 0.9525 0.6724 0.3247
O ×2 at 0.7567 0.8779 0.8283
O ×2 at 0.1089 0.3528 0.0409
O ×2 at 0.2178 0.8270 0.6019
O ×2 at 0.3056 0.0926 0.8997
O ×2 at 0.5861 0.2192 0.6315
Volume 87.9 Å³ per formula unit, formation energy -408 kcal/mol

CsHBC3OF9
Space group P6_3/m (No. 176), 96 atoms in the conventional cell
Cell: a = 11.123 Å, c = 12.241 Å
Cs ×4 at 0.3333 0.6667 0.0657
Cs ×2 at 0.0000 0.0000 0.0000
B ×6 at 0.0366 0.6701 0.2500
H ×6 at 0.0622 0.5028 0.2500
C ×12 at 0.9406 0.6287 0.1400
C ×6 at 0.1451 0.8369 0.2500
O ×6 at 0.1192 0.6022 0.2500
F ×12 at 0.8681 0.6956 0.1259
F ×12 at 0.8453 0.4914 0.1358
F ×12 at 0.0170 0.6541 0.0475
F ×6 at 0.0842 0.9161 0.2500
F ×12 at 0.2309 0.8798 0.1620
Volume 218.6 Å³ per formula unit, formation energy -662 kcal/mol

Dy2RhCu
Space group Fm-3m (No. 225), 16 atoms in the conventional cell
Cell: a = 6.825 Å
Dy ×8 at 0.2500 0.2500 0.2500
Cu ×4 at 0.5000 0.5000 0.0000
Rh ×4 at 0.0000 0.5000 0.0000
Volume 79.5 Å³ per formula unit, formation energy -51 kcal/mol
Same arrangement of atoms: CaYPd2, Tm2IrAg, Y2PdAg, ScHfCo2